Relaxed crystal structures (computed, from a machine-learned potential, ±5 kJ/mol per atom)

### RbDy2Cl7
Space group Pnma (No. 62), 40 atoms in the conventional cell
Cell: a = 12.635 Å, b = 6.918 Å, c = 12.627 Å
Rb ×4 at 0.0451 0.7500 0.1928; neighbours 12 Cl at 3.41–3.99 Å
Dy ×4 at 0.7497 0.7500 0.6594; neighbours 7 Cl at 2.68–2.71 Å
Dy ×4 at 0.2339 0.7500 0.5383; neighbours 7 Cl at 2.69–2.78 Å
Cl ×8 at 0.3709 0.4902 0.4594; neighbours 2 Dy at 2.69–2.71 Å, 2 Rb at 3.43–3.55 Å
Cl ×8 at 0.1145 0.5103 0.4186; neighbours 2 Dy at 2.68–2.70 Å, 1 Rb at 3.41 Å
Cl ×4 at 0.3975 0.7500 0.6852; neighbours 2 Dy at 2.71–2.78 Å, 2 Rb at 3.54 Å
Cl ×8 at 0.1718 0.9947 0.6919; neighbours 2 Dy at 2.69–2.71 Å, 2 Rb at 3.57–3.99 Å
Volume 276.0 Å³ per formula unit, formation energy -2515 kJ/mol

---

### Rb3DyCl6
Space group C2/c (No. 15), 80 atoms in the conventional cell
Cell: a = 25.482 Å, b = 7.843 Å, c = 12.628 Å, β = 99.42 °
Rb ×8 at 0.5519 0.7435 0.9367; neighbours 10 Cl at 3.36–4.18 Å
Rb ×8 at 0.6543 0.8175 0.6458; neighbours 8 Cl at 3.16–3.60 Å
Rb ×8 at 0.8381 0.8157 0.6974; neighbours 8 Cl at 3.21–3.66 Å
Dy ×4 at 0.5000 0.2952 0.7500; neighbours 6 Cl at 2.60–2.65 Å
Dy ×4 at 0.7500 0.7500 0.0000; neighbours 6 Cl at 2.62–2.65 Å
Cl ×8 at 0.6699 0.9523 0.9215; neighbours 1 Dy at 2.65 Å, 4 Rb at 3.21–3.60 Å
Cl ×8 at 0.9388 0.5682 0.8222; neighbours 1 Dy at 2.63 Å, 5 Rb at 3.16–4.18 Å
Cl ×8 at 0.8240 0.9652 0.9659; neighbours 1 Dy at 2.62 Å, 4 Rb at 3.19–3.66 Å
Cl ×8 at 0.9383 0.9527 0.2962; neighbours 1 Dy at 2.65 Å, 5 Rb at 3.22–4.05 Å
Cl ×8 at 0.9430 0.7873 0.5592; neighbours 1 Dy at 2.60 Å, 4 Rb at 3.38–3.58 Å
Cl ×8 at 0.7502 0.6122 0.8085; neighbours 1 Dy at 2.65 Å, 4 Rb at 3.23–3.34 Å
Volume 311.2 Å³ per formula unit, formation energy -2392 kJ/mol

---

### DySCl
Space group P2_1/c (No. 14), 12 atoms in the conventional cell
Cell: a = 6.606 Å, b = 6.660 Å, c = 6.769 Å, β = 100.90 °
Dy ×4 at 0.8091 0.4573 0.7067; neighbours 4 S at 2.71–2.74 Å, 3 Cl at 2.78–2.84 Å
S ×4 at 0.9379 0.7573 0.4884; neighbours 4 Dy at 2.71–2.74 Å
Cl ×4 at 0.4368 0.6633 0.6640; neighbours 3 Dy at 2.78–2.84 Å
Volume 73.1 Å³ per formula unit, formation energy -726 kJ/mol

---

### ErCl3
Space group P6_3/mmc (No. 194), 8 atoms in the conventional cell
Cell: a = 9.069 Å, c = 3.562 Å
Er ×2 at 0.3333 0.6667 0.7500; neighbours 6 Cl at 2.63 Å
Cl ×6 at 0.2099 0.4198 0.2500; neighbours 2 Er at 2.63 Å
Volume 126.9 Å³ per formula unit, formation energy -970 kJ/mol

---

### ErHCl
Space group R-3m (No. 166), 18 atoms in the conventional cell
Cell: a = 3.672 Å, c = 27.037 Å
Er ×6 at 0.0000 0.0000 0.1172; neighbours 4 H at 2.15–2.18 Å, 3 Cl at 2.71 Å
H ×6 at 0.0000 0.0000 0.1967; neighbours 4 Er at 2.15–2.18 Å
Cl ×6 at 0.3333 0.6667 0.2786; neighbours 3 Er at 2.71 Å
Volume 52.6 Å³ per formula unit, formation energy -463 kJ/mol

---

### LiEr4H4Cl4
Space group R-3m (No. 166), 39 atoms in the conventional cell
Cell: a = 3.663 Å, c = 55.433 Å
Li ×3 at 0.6667 0.3333 0.3333; neighbours 6 Cl at 2.56 Å
Er ×6 at 0.3333 0.6667 0.0622; neighbours 4 H at 2.12–2.15 Å, 3 Cl at 2.92 Å
Er ×6 at 0.6667 0.3333 0.2240; neighbours 4 H at 2.17–2.22 Å, 3 Cl at 2.71 Å
H ×6 at 0.3333 0.6667 0.1004; neighbours 4 Er at 2.12–2.17 Å
H ×6 at 0.6667 0.3333 0.2641; neighbours 4 Er at 2.15–2.22 Å
Cl ×6 at 0.6667 0.3333 0.1399; neighbours 3 Er at 2.71 Å
Cl ×6 at 0.0000 0.0000 0.3075; neighbours 3 Li at 2.56 Å, 3 Er at 2.92 Å
Volume 214.7 Å³ per formula unit, formation energy -1817 kJ/mol


Relaxed crystal structure (±0.03 eV/atom)

K3ErCl6
Space group P2_1/c (No. 14), 40 atoms in the conventional cell
Cell: a = 12.913 Å, b = 7.680 Å, c = 12.374 Å, β = 110.27 °
K ×4 at 0.1774 0.4188 0.8914; neighbours 8 Cl at 3.05–3.56 Å
K ×4 at 0.1874 0.9487 0.7331; neighbours 8 Cl at 2.96–3.80 Å
K ×4 at 0.3899 0.5467 0.6263; neighbours 8 Cl at 3.15–3.95 Å
Er ×2 at 0.5000 0.0000 0.5000; neighbours 6 Cl at 2.58–2.65 Å
Er ×2 at 0.0000 0.5000 0.5000; neighbours 6 Cl at 2.60–2.63 Å
Cl ×4 at 0.3433 0.8324 0.3479; neighbours 1 Er at 2.58 Å, 4 K at 2.96–3.95 Å
Cl ×4 at 0.3931 0.2957 0.4254; neighbours 1 Er at 2.65 Å, 4 K at 3.14–3.49 Å
Cl ×4 at 0.3994 0.9689 0.6472; neighbours 1 Er at 2.59 Å, 4 K at 3.21–3.56 Å
Cl ×4 at 0.1678 0.3003 0.6096; neighbours 1 Er at 2.62 Å, 4 K at 3.07–3.56 Å
Cl ×4 at 0.0012 0.1313 0.8042; neighbours 1 Er at 2.63 Å, 4 K at 3.08–3.36 Å
Cl ×4 at 0.8549 0.2342 1.0000; neighbours 1 Er at 2.60 Å, 4 K at 3.08–3.80 Å
Volume 287.8 Å³ per formula unit, formation energy -2.466 eV/atom